Relaxed crystal structures (calculated, ±5 kJ/mol per atom)

### Na4MgTi2Si2O10
Space group Pm (No. 6), 19 atoms in the conventional cell
Cell: a = 5.117 Å, b = 6.774 Å, c = 6.604 Å, β = 93.54 °
Na ×2 at 0.5496 0.6866 0.4576
Na ×2 at 0.5188 0.7235 0.9891
Mg ×1 at 0.3845 0.0000 0.6098
Ti ×1 at 0.0552 0.5000 0.7457
Ti ×1 at 0.9332 0.0000 0.2580
Si ×1 at 0.9553 0.0000 0.7662
Si ×1 at 0.0224 0.5000 0.2413
O ×1 at 0.7075 0.5000 0.7368
O ×1 at 0.2796 0.0000 0.3234
O ×1 at 0.1974 0.5000 0.4569
O ×1 at 0.2069 0.5000 0.0483
O ×2 at 0.1616 0.1859 0.7501
O ×2 at 0.8398 0.6985 0.2363
O ×1 at 0.7773 0.0000 0.9565
O ×1 at 0.7536 0.0000 0.5608
Volume 228.5 Å³ per formula unit, formation energy -4900 kJ/mol

---

### TmAgGa
Space group C2/m (No. 12), 12 atoms in the conventional cell
Cell: a = 10.347 Å, b = 4.464 Å, c = 6.978 Å, β = 131.72 °
Tm ×4 at 0.5356 0.0000 0.7901
Ga ×4 at 0.8401 0.0000 0.3804
Ag ×4 at 0.6725 0.5000 0.2216
Volume 60.1 Å³ per formula unit, formation energy -149 kJ/mol

---

### NS
Space group P2_1 (No. 4), 8 atoms in the conventional cell
Cell: a = 5.688 Å, b = 4.390 Å, c = 5.852 Å, β = 95.17 °
S ×2 at 0.7253 0.2481 0.8193
S ×2 at 0.1506 0.0200 0.6108
N ×2 at 0.7424 0.9657 0.9512
N ×2 at 0.0759 0.7665 0.3996
Volume 36.4 Å³ per formula unit, formation energy 166 kJ/mol

---

### V2O5
Space group P1 (No. 1), 105 atoms in the conventional cell
Cell: a = 10.960 Å, b = 12.092 Å, c = 13.189 Å, α = 102.21 °, β = 96.20 °, γ = 94.07 °
V: neighbours 4 to 6 O at 1.58–2.56 Å, 0 to 2 V at 2.65–2.87 Å
O: neighbours 1 to 3 V at 1.58–2.56 Å, 0 to 1 O at 1.44–1.48 Å
Volume 112.7 Å³ per formula unit, formation energy -1452 kJ/mol

---

### NiP3O9
Space group Pbcm (No. 57), 52 atoms in the conventional cell
Cell: a = 4.897 Å, b = 11.573 Å, c = 12.759 Å
Ni ×4 at 0.5000 0.5000 0.5000
P ×4 at 0.7238 0.2500 0.5000
P ×8 at 0.9915 0.0822 0.1335
O ×8 at 0.5658 0.1511 0.5440
O ×8 at 0.7122 0.5608 0.1286
O ×8 at 0.8111 0.5067 0.5826
O ×4 at 0.8924 0.0989 0.2500
O ×8 at 0.9231 0.2073 0.0887
Volume 180.8 Å³ per formula unit, formation energy -2626 kJ/mol

---

### CsSmZnTe3
Space group Cmcm (No. 63), 24 atoms in the conventional cell
Cell: a = 4.420 Å, b = 16.602 Å, c = 11.729 Å
Cs ×4 at 0.0000 0.2439 0.2500
Sm ×4 at 0.5000 0.0000 0.5000
Zn ×4 at 0.5000 0.4600 0.2500
Te ×8 at 0.5000 0.3750 0.0595
Te ×4 at 0.0000 0.4408 0.7500
Volume 215.2 Å³ per formula unit, formation energy -761 kJ/mol

---

### C6H18Cl4P2Si
Space group P2_1/c (No. 14), 62 atoms in the conventional cell
Cell: a = 6.493 Å, b = 8.142 Å, c = 13.025 Å, β = 101.81 °
Si ×2 at 0.0000 0.5000 0.5000
P ×4 at 0.1796 0.7106 0.6034
H ×4 at 0.0895 0.9714 0.6666
H ×4 at 0.9283 0.8113 0.6995
H ×4 at 0.8809 0.8890 0.5690
H ×4 at 0.2693 0.8603 0.4610
H ×4 at 0.4872 0.7468 0.5299
H ×4 at 0.4101 0.9332 0.5848
H ×4 at 0.4631 0.5655 0.7128
H ×4 at 0.2355 0.5745 0.7688
H ×4 at 0.4000 0.7506 0.7733
C ×4 at 0.0012 0.8610 0.6380
C ×4 at 0.3549 0.8241 0.5385
C ×4 at 0.3360 0.6438 0.7270
Cl ×4 at 0.8192 0.6937 0.3989
Cl ×4 at 0.7676 0.5020 0.6021
Volume 337.0 Å³ per formula unit, formation energy -1253 kJ/mol

---

### Li2AgN
Space group Pca2_1 (No. 29), 16 atoms in the conventional cell
Cell: a = 5.203 Å, b = 7.385 Å, c = 4.777 Å
Li ×4 at 0.6329 0.2715 0.9175
Li ×4 at 0.2340 0.4544 0.0831
Ag ×4 at 0.3982 0.0947 0.4471
N ×4 at 0.9766 0.3496 0.8025
Volume 45.9 Å³ per formula unit, formation energy 7 kJ/mol